## Polymorphs of KC (computed, from a machine-learned potential, ±1.3 kJ/mol)

1) I4_1/acd, 51.3 Å³ per formula unit, energy above the lowest 0.0 kJ/mol; a = 7.545 Å, c = 14.421 Å; origin choice 2
   K (0.690, 0.000, 0.250): 6 C at 2.98–3.11 Å, 12 K at 3.66–4.92 Å
   C (0.059, 0.809, 0.875): 1 C at 1.26 Å, 6 K at 2.98–3.11 Å
2) Fm-3m, 55.3 Å³ per formula unit, energy above the lowest 386.7 kJ/mol; a = 6.049 Å
   K (0.500, 0.000, 0.000): 6 C at 3.02 Å, 12 K at 4.28 Å
   C (0.000, 0.000, 0.000): 6 K at 3.02 Å

## Polymorphs of KC2N3 (±0.9 kcal/mol)

1) P1, 117.4 Å³ per formula unit, relative energy 87.0 kcal/mol; a = 4.418 Å, b = 6.013 Å, c = 17.674 Å, α = 90.1 °, β = 90.1 °, γ = 90.5 °
   K: 7 N at 2.87–3.60 Å
   C: 1 to 2 N at 1.18–1.42 Å
   N: 0 to 1 N at 1.10 Å, 1 to 4 K at 2.87–3.60 Å, 0 to 2 C at 1.18–1.42 Å
2) Pnma, 99.6 Å³ per formula unit, relative energy 15.2 kcal/mol; a = 8.582 Å, b = 3.788 Å, c = 12.254 Å
   K: 7 N at 2.81–2.96 Å
   C: 2 N at 1.17–1.31 Å
   N: 1 to 2 C at 1.17–1.31 Å, 2 to 3 K at 2.81–2.96 Å
3) P2_1/c, 87.9 Å³ per formula unit, relative energy 0.0 kcal/mol; a = 3.666 Å, b = 11.824 Å, c = 24.426 Å, β = 94.7 °
   K: 7 to 8 N at 2.75–3.50 Å
   C: 2 to 3 N at 1.17–1.36 Å
   N: 1 to 2 C at 1.17–1.36 Å, 2 to 4 K at 2.75–3.50 Å
4) Pbcm, 93.2 Å³ per formula unit, relative energy 14.9 kcal/mol; a = 8.355 Å, b = 6.364 Å, c = 7.013 Å
   K: 8 N at 2.79–2.99 Å
   C: 2 N at 1.17–1.31 Å
   N: 1 to 2 C at 1.17–1.31 Å, 2 to 4 K at 2.79–2.99 Å

## Polymorphs of KCNO (±0.6 kcal/mol)

1) Ima2, 62.2 Å³ per formula unit, relative energy 0.0 kcal/mol; a = 6.879 Å, b = 5.986 Å, c = 6.037 Å
   K (0.000, 0.000, 0.251): 4 O at 2.88–2.90 Å, 4 N at 2.88 Å
   C (0.250, 0.002, 0.749): 1 N at 1.19 Å, 1 O at 1.22 Å
   N (0.250, 0.140, 0.608): 1 C at 1.19 Å, 4 K at 2.88 Å
   O (0.750, 0.358, 0.392): 1 C at 1.22 Å, 4 K at 2.88–2.90 Å

2) Fmmm, 61.1 Å³ per formula unit, relative energy 22.6 kcal/mol; a = 6.926 Å, b = 8.348 Å, c = 8.456 Å
   K (0.250, 0.250, 0.250): 4 N at 2.85 Å, 4 O at 2.89 Å
   C (0.500, 0.500, 0.000): 2 O at 1.16 Å
   C (0.000, 0.000, 0.500): 2 N at 1.24 Å
   N (0.000, 0.000, 0.353): 1 C at 1.24 Å, 4 K at 2.85 Å
   O (0.000, 0.361, 0.500): 1 C at 1.16 Å, 4 K at 2.89 Å

## Polymorphs of KCa2Nb3O10 (±2 kcal/mol)

A) P1, 217.9 Å³ per formula unit, energy above the lowest 0.0 kcal/mol; a = 7.683 Å, b = 7.728 Å, c = 14.806 Å, α = 97.4 °, β = 90.4 °, γ = 90.0 °
   K: 7 to 8 O at 2.69–3.53 Å
   Ca: 8 to 11 O at 2.32–3.05 Å
   Nb: 6 O at 1.75–2.42 Å
   O: 1 to 2 Nb at 1.75–2.42 Å, 0 to 3 Ca at 2.32–3.05 Å, 0 to 3 K at 2.69–3.53 Å

B) Cmc2_1, 218.0 Å³ per formula unit, energy above the lowest 4.2 kcal/mol; a = 3.898 Å, b = 28.908 Å, c = 7.739 Å
   K: 7 O at 2.74–3.20 Å
   Ca: 9 to 10 O at 2.37–3.13 Å
   Nb: 6 O at 1.75–2.36 Å
   O: 1 to 2 Nb at 1.75–2.36 Å, 0 to 3 K at 2.74–3.20 Å, 0 to 4 Ca at 2.37–3.13 Å